Relaxed crystal structures (calculated, ±0.07 eV per atom)

### K2MgFe4P6O16F12
Space group P1 (No. 1), 41 atoms in the conventional cell
Cell: a = 7.243 Å, b = 7.814 Å, c = 10.428 Å, α = 100.56 °, β = 110.12 °, γ = 91.57 °
K ×1 at 0.7568 0.0752 0.7776
K ×1 at 0.1954 0.9980 0.2054
Mg ×1 at 0.4143 0.5874 0.2061
Fe ×1 at 0.6617 0.2969 0.3331
Fe ×1 at 0.3282 0.6832 0.6673
Fe ×1 at 0.5212 0.4840 0.9748
Fe ×1 at 0.0035 0.0049 0.5041
P ×1 at 0.6184 0.7392 0.4856
P ×1 at 0.3465 0.2918 0.5019
P ×1 at 0.3016 0.0778 0.8169
P ×1 at 0.6974 0.9018 0.1875
P ×1 at 0.0683 0.6011 0.8657
P ×1 at 0.9558 0.3969 0.1553
O ×1 at 0.6457 0.5795 0.3916
O ×1 at 0.2564 0.4485 0.5531
O ×1 at 0.7654 0.8939 0.5250
O ×1 at 0.2341 0.1186 0.4870
O ×1 at 0.5740 0.0399 0.2222
O ×1 at 0.4097 0.9263 0.7788
O ×1 at 0.4340 0.2450 0.8631
O ×1 at 0.5815 0.7220 0.1360
O ×1 at 0.8997 0.9056 0.2972
O ×1 at 0.0987 0.0839 0.7113
O ×1 at 0.9038 0.3265 0.2600
O ×1 at 0.1173 0.6550 0.7525
O ×1 at 0.8222 0.4754 0.0456
O ×1 at 0.2260 0.5632 0.9906
O ×1 at 0.3959 0.2956 0.3735
O ×1 at 0.5532 0.7155 0.6022
F ×1 at 0.8560 0.2083 0.4849
F ×1 at 0.1382 0.7883 0.5265
F ×1 at 0.4950 0.3731 0.1443
F ×1 at 0.5102 0.6070 0.8241
F ×1 at 0.7475 0.9381 0.0596
F ×1 at 0.2529 0.0441 0.9465
F ×1 at 0.9111 0.4449 0.8038
F ×1 at 0.1458 0.5326 0.2314
F ×1 at 0.5500 0.2888 0.6202
F ×1 at 0.4208 0.7933 0.3684
F ×1 at 0.0544 0.2564 0.0815
F ×1 at 0.9528 0.7422 0.9190
Volume 542.1 Å³ per formula unit, formation energy -105.72 eV per formula unit

---

### Sr4Nb3PO14
Space group P1 (No. 1), 22 atoms in the conventional cell
Cell: a = 4.050 Å, b = 5.659 Å, c = 13.032 Å, α = 94.09 °, β = 97.76 °, γ = 91.02 °
Sr ×1 at 0.2600 0.0762 0.6072
Sr ×1 at 0.7101 0.5512 0.4275
Sr ×1 at 0.4212 0.4266 0.8763
Sr ×1 at 0.5509 0.9595 0.1074
Nb ×1 at 0.1860 0.0183 0.3318
Nb ×1 at 0.0403 0.4600 0.1103
Nb ×1 at 0.9482 0.9240 0.8821
P ×1 at 0.7160 0.5637 0.6674
O ×1 at 0.4799 0.8990 0.8952
O ×1 at 0.5642 0.4407 0.0941
O ×1 at 0.9004 0.6126 0.7834
O ×1 at 0.1036 0.1928 0.1933
O ×1 at 0.7492 0.7851 0.6080
O ×1 at 0.2052 0.2861 0.4178
O ×1 at 0.2047 0.8053 0.4321
O ×1 at 0.7976 0.3492 0.5968
O ×1 at 0.0214 0.1729 0.9903
O ×1 at 0.0374 0.6643 0.9928
O ×1 at 0.9742 0.1143 0.7793
O ×1 at 0.1088 0.7145 0.2078
O ×1 at 0.3675 0.5085 0.6892
O ×1 at 0.6532 0.9953 0.3097
Volume 295.1 Å³ per formula unit, formation energy -69.32 eV per formula unit

---

### Np5Ge4
Space group P6_3/mcm (No. 193), 18 atoms in the conventional cell
Cell: a = 8.803 Å, c = 5.941 Å
Np ×4 at 0.6667 0.3333 0.5000
Np ×6 at 0.0000 0.7214 0.7500
Ge ×6 at 0.0000 0.3785 0.7500
Ge ×2 at 0.0000 0.0000 0.5000
Volume 199.4 Å³ per formula unit, formation energy -4.32 eV per formula unit

---

### Ho2RuNi
Space group Fm-3m (No. 225), 16 atoms in the conventional cell
Cell: a = 6.695 Å
Ho ×8 at 0.7500 0.7500 0.7500
Ni ×4 at 0.0000 0.0000 0.0000
Ru ×4 at 0.0000 0.0000 0.5000
Volume 75.0 Å³ per formula unit, formation energy -1.64 eV per formula unit